Relaxed crystal structure (computed, from a machine-learned potential, ±0.05 eV/atom)

### Ba3CdHg10
Space group Immm (No. 71), 28 atoms in the conventional cell
Cell: a = 5.102 Å, b = 9.858 Å, c = 14.871 Å
Ba ×2 at 0.0000 0.5000 0.5000
Ba ×4 at 0.5000 0.0000 0.7062
Cd ×2 at 0.0000 0.0000 0.5000
Hg ×8 at 0.0000 0.7902 0.3598
Hg ×8 at 0.0000 0.8562 0.1569
Hg ×4 at 0.5000 0.1737 0.5000
Volume 374.0 Å³ per formula unit, formation energy -0.484 eV/atom

---

Ti2C3N6
Space group C2/m (No. 12), 22 atoms in the conventional cell
Cell: a = 13.205 Å, b = 3.383 Å, c = 4.978 Å, β = 95.29 °
Ti ×4 at 0.1337 0.0000 0.5636; neighbours 7 N at 2.13–2.28 Å
C ×4 at 0.3275 0.0000 0.9091; neighbours 2 N at 1.20–1.25 Å
C ×2 at 0.0000 0.0000 0.0000; neighbours 2 N at 1.23 Å
N ×4 at 0.1551 0.5000 0.8502; neighbours 1 C at 1.20 Å, 2 Ti at 2.21 Å
N ×4 at 0.1941 0.5000 0.3400; neighbours 1 C at 1.25 Å, 3 Ti at 2.21–2.28 Å
N ×4 at 0.0136 0.0000 0.2468; neighbours 1 C at 1.23 Å, 2 Ti at 2.13–2.24 Å
Volume 110.7 Å³ per formula unit, formation energy -0.296 eV/atom